Crystal structure (computed, from a machine-learned potential, ±0.03 eV/atom)

RbFeI4
Space group P2_1/c (No. 14), 24 atoms in the conventional cell
Cell: a = 7.152 Å, b = 17.647 Å, c = 8.114 Å, β = 107.11 °
Rb ×4 at 0.6826 0.1287 0.7990
Fe ×4 at 0.3109 0.3720 0.7034
I ×4 at 0.1259 0.2484 0.6504
I ×4 at 0.2243 0.0505 0.9250
I ×4 at 0.2296 0.4500 0.9358
I ×4 at 0.3224 0.8420 0.7062
Volume 244.7 Å³ per formula unit, formation energy -0.798 eV/atom

* * *

Crystal structures (±1.2 kcal/mol per atom)

### ZnBi2O5
Space group Cmcm (No. 63), 32 atoms in the conventional cell
Cell: a = 4.226 Å, b = 10.574 Å, c = 10.896 Å
Zn ×4 at 0.0000 0.3147 0.2500; neighbours 6 O at 2.02–2.30 Å
Bi ×8 at 0.5000 0.1386 0.0729; neighbours 6 O at 2.11–2.51 Å
O ×4 at 0.0000 0.2583 0.7500; neighbours 2 Bi at 2.22 Å, 2 Zn at 2.25 Å
O ×8 at 0.5000 0.3156 0.5807; neighbours 3 Bi at 2.17–2.51 Å, 1 Zn at 2.30 Å
O ×8 at 0.0000 0.4439 0.1130; neighbours 1 Zn at 2.02 Å, 2 Bi at 2.11–2.20 Å
Volume 121.7 Å³ per formula unit, formation energy -191 kcal/mol

---

### K2NaErCl6
Space group Fm-3m (No. 225), 40 atoms in the conventional cell
Cell: a = 10.465 Å
K ×8 at 0.2500 0.7500 0.7500; neighbours 12 Cl at 3.70 Å
Na ×4 at 0.5000 0.0000 0.5000; neighbours 6 Cl at 2.65 Å
Er ×4 at 0.5000 0.0000 0.0000; neighbours 6 Cl at 2.58 Å
Cl ×24 at 0.2466 0.0000 0.5000; neighbours 1 Er at 2.58 Å, 1 Na at 2.65 Å, 4 K at 3.70 Å
Volume 286.6 Å³ per formula unit, formation energy -551 kcal/mol
Same arrangement of atoms: K2CuPrI6, CrSn2NbO6, Ba2SmOsO6, Sr2YNbO6

---

### LiMn12O24
Space group P2/c (No. 13), 74 atoms in the conventional cell
Cell: a = 8.030 Å, b = 8.030 Å, c = 12.788 Å, β = 107.76 °
Li ×2 at 0.5000 0.3759 0.2500; neighbours 4 O at 1.88–1.94 Å
Mn ×4 at 0.8350 0.4963 0.6696; neighbours 6 O at 1.88–1.91 Å, 1 Mn at 2.82 Å
Mn ×4 at 0.2463 0.2502 0.9959; neighbours 6 O at 1.89–1.94 Å, 1 Mn at 2.82 Å
Mn ×4 at 0.3338 0.0022 0.1652; neighbours 6 O at 1.88–1.93 Å
Mn ×4 at 0.4124 0.7550 0.3311; neighbours 6 O at 1.89–1.91 Å, 1 Mn at 2.82 Å
Mn ×2 at 0.5000 0.5000 0.0000; neighbours 6 O at 1.93–2.09 Å
Mn ×4 at 0.9205 0.2520 0.3353; neighbours 6 O at 1.89–1.93 Å
Mn ×2 at 0.0000 0.0000 0.5000; neighbours 6 O at 1.90 Å
O ×4 at 0.9274 0.5118 0.8256; neighbours 3 Mn at 1.89 Å
O ×4 at 0.0160 0.2363 0.0093; neighbours 3 Mn at 1.90 Å
O ×4 at 0.1806 0.2590 0.8409; neighbours 3 Mn at 1.89–1.91 Å
O ×4 at 0.2409 0.0139 0.0092; neighbours 3 Mn at 1.90 Å
O ×4 at 0.4232 0.9921 0.3221; neighbours 3 Mn at 1.91 Å
O ×4 at 0.3532 0.7692 0.1748; neighbours 3 Mn at 1.88–1.91 Å
O ×4 at 0.3981 0.5205 0.3290; neighbours 3 Mn at 1.88–2.09 Å, 1 Li at 1.88 Å
O ×4 at 0.5244 0.7407 0.0143; neighbours 3 Mn at 1.89–1.95 Å
O ×4 at 0.6855 0.7587 0.8451; neighbours 3 Mn at 1.93 Å, 1 Li at 1.94 Å
O ×4 at 0.7465 0.4846 0.5146; neighbours 3 Mn at 1.89–1.93 Å
O ×4 at 0.8516 0.2660 0.1784; neighbours 3 Mn at 1.89–1.92 Å
O ×4 at 0.9077 0.9843 0.8436; neighbours 3 Mn at 1.90 Å
Volume 392.6 Å³ per formula unit, formation energy -1552 kcal/mol

---

### MgTi
Space group Amm2 (No. 38), 12 atoms in the conventional cell
Cell: a = 4.805 Å, b = 8.903 Å, c = 5.457 Å
Mg ×4 at 0.0000 0.6708 0.6517; neighbours 7 Ti at 2.93–3.19 Å, 5 Mg at 3.04–3.07 Å
Mg ×2 at 0.5000 0.0000 0.3483; neighbours 8 Ti at 2.96–3.12 Å, 4 Mg at 3.04 Å
Ti ×2 at 0.0000 0.0000 0.6663; neighbours 8 Mg at 2.93–3.19 Å, 4 Ti at 2.95 Å
Ti ×4 at 0.5000 0.3392 0.3410; neighbours 5 Ti at 2.86–3.16 Å, 7 Mg at 2.94–3.12 Å
Volume 38.9 Å³ per formula unit, formation energy 12 kcal/mol

---

### CdThMo3O12
Space group P6_3/m (No. 176), 34 atoms in the conventional cell
Cell: a = 9.729 Å, c = 6.333 Å
Th ×2 at 0.3333 0.6667 0.2500; neighbours 9 O at 2.43 Å
Cd ×2 at 0.0000 0.0000 0.5000; neighbours 6 O at 2.29 Å
Mo ×6 at 0.7090 0.0974 0.2500; neighbours 4 O at 1.75–1.80 Å
O ×12 at 0.4664 0.2496 0.4753; neighbours 1 Mo at 1.76 Å, 1 Th at 2.43 Å
O ×6 at 0.8235 0.8364 0.7500; neighbours 1 Mo at 1.80 Å, 2 Cd at 2.29 Å
O ×6 at 0.4923 0.0467 0.7500; neighbours 1 Mo at 1.75 Å, 1 Th at 2.43 Å
Volume 259.6 Å³ per formula unit, formation energy -919 kcal/mol

---

### C2H7N5O3S
Space group P2_1/c (No. 14), 72 atoms in the conventional cell
Cell: a = 9.408 Å, b = 8.364 Å, c = 10.330 Å, β = 120.59 °
H ×4 at 0.6057 0.5533 0.1216; neighbours 1 N at 1.01 Å
H ×4 at 0.7437 0.6154 0.8568; neighbours 1 N at 1.02 Å
H ×4 at 0.6284 0.4784 0.7070; neighbours 1 N at 1.01 Å
H ×4 at 0.2451 0.4424 0.6878; neighbours 1 N at 1.02 Å
H ×4 at 0.9501 0.1780 0.6274; neighbours 1 N at 1.01 Å
H ×4 at 0.8969 0.9769 0.5964; neighbours 1 N at 1.02 Å
H ×4 at 0.8074 0.1455 0.9502; neighbours 1 N at 1.02 Å
C ×4 at 0.7780 0.3832 0.9108; neighbours 3 N at 1.31–1.37 Å
C ×4 at 0.6561 0.1632 0.7223; neighbours 2 N at 1.32–1.38 Å, 1 S at 1.69 Å
S ×4 at 0.5264 0.2663 0.5657; neighbours 1 C at 1.69 Å
N ×4 at 0.8802 0.0902 0.5552; neighbours 2 H at 1.01 Å, 1 C at 1.32 Å
N ×4 at 0.7047 0.5029 0.8177; neighbours 2 H at 1.01 Å, 1 C at 1.31 Å
N ×4 at 0.7524 0.2273 0.8648; neighbours 1 H at 1.02 Å, 2 C at 1.37–1.38 Å
N ×4 at 0.1181 0.1587 0.9216; neighbours 3 O at 1.24–1.26 Å
N ×4 at 0.6737 0.0070 0.7196; neighbours 2 H at 1.01 Å, 1 C at 1.32 Å
O ×4 at 0.0960 0.2641 0.8273; neighbours 1 N at 1.25 Å
O ×4 at 0.1353 0.2996 0.5462; neighbours 1 N at 1.26 Å
O ×4 at 0.8784 0.5149 0.6066; neighbours 1 N at 1.24 Å
Volume 174.9 Å³ per formula unit, formation energy -112 kcal/mol

---

### MgFeAs2O7
Space group C2 (No. 5), 22 atoms in the conventional cell
Cell: a = 7.295 Å, b = 8.328 Å, c = 5.277 Å, β = 106.33 °
Mg ×2 at 0.5000 0.6314 0.0000; neighbours 6 O at 1.97–2.10 Å
Fe ×2 at 0.5000 0.5954 0.5000; neighbours 6 O at 2.07–2.30 Å
As ×4 at 0.6788 0.9644 0.9014; neighbours 4 O at 1.66–1.75 Å
O ×4 at 0.8648 0.9576 0.1735; neighbours 1 As at 1.68 Å, 1 Fe at 2.07 Å, 1 Mg at 2.10 Å
O ×4 at 0.7576 0.0810 0.6977; neighbours 1 As at 1.67 Å, 1 Mg at 2.06 Å, 1 Fe at 2.30 Å
O ×4 at 0.5894 0.7876 0.7818; neighbours 1 As at 1.66 Å, 1 Mg at 1.97 Å, 1 Fe at 2.16 Å
O ×2 at 0.5000 0.0646 0.0000; neighbours 2 As at 1.75 Å
Volume 153.9 Å³ per formula unit, formation energy -429 kcal/mol

---

### CaH2S2O8
Space group Pbca (No. 61), 104 atoms in the conventional cell
Cell: a = 6.882 Å, b = 13.936 Å, c = 12.613 Å
Ca ×8 at 0.6521 0.6886 0.4372; neighbours 8 O at 2.34–2.73 Å
H ×8 at 0.6797 0.5223 0.1710; neighbours 1 O at 1.00 Å
H ×8 at 0.5821 0.8818 0.3234; neighbours 1 O at 1.00 Å
S ×8 at 0.6649 0.6734 0.1400; neighbours 4 O at 1.44–1.55 Å
S ×8 at 0.8647 0.9349 0.3564; neighbours 4 O at 1.43–1.57 Å
O ×8 at 0.6300 0.6897 0.2507; neighbours 1 S at 1.44 Å, 1 Ca at 2.36 Å
O ×8 at 0.9908 0.6835 0.4243; neighbours 1 S at 1.45 Å, 2 Ca at 2.34–2.73 Å
O ×8 at 0.8177 0.7329 0.0933; neighbours 1 S at 1.46 Å, 2 Ca at 2.41–2.53 Å
O ×8 at 0.7465 0.5709 0.1257; neighbours 1 H at 1.00 Å, 1 S at 1.55 Å
O ×8 at 0.6940 0.8604 0.3677; neighbours 1 H at 1.00 Å, 1 S at 1.57 Å, 1 Ca at 2.57 Å
O ×8 at 0.5177 0.8939 0.0813; neighbours 1 S at 1.43 Å, 1 Ca at 2.34 Å
O ×8 at 0.7100 0.5257 0.3920; neighbours 1 S at 1.44 Å, 1 Ca at 2.37 Å
O ×8 at 0.9130 0.9379 0.2432; neighbours 1 S at 1.47 Å
Volume 151.2 Å³ per formula unit, formation energy -558 kcal/mol